Crystal structure (computed, ±0.03 eV/atom)

Cs2Ni3S4
Space group P6_3/mmc (No. 194), 18 atoms in the conventional cell
Cell: a = 5.828 Å, c = 14.924 Å
Cs ×4 at 0.3333 0.6667 0.9128; neighbours 7 S at 3.51–3.60 Å
Ni ×6 at 0.1664 0.8336 0.2500; neighbours 4 S at 2.21 Å
S ×4 at 0.3333 0.6667 0.3463; neighbours 3 Ni at 2.21 Å, 4 Cs at 3.51–3.60 Å
S ×4 at 0.0000 0.0000 0.6539; neighbours 3 Ni at 2.21 Å, 3 Cs at 3.51 Å
Volume 219.5 Å³ per formula unit, formation energy -0.922 eV/atom


Crystal structure (±6 kJ/mol per atom)

CsNp3
Space group Pm-3m (No. 221), 4 atoms in the conventional cell
Cell: a = 5.003 Å
Cs ×1; neighbours 12 Np at 3.54 Å, 6 Cs at 5.00 Å
Np ×3; neighbours 8 Np at 3.54 Å, 4 Cs at 3.54 Å
Volume 125.2 Å³ per formula unit, formation energy 459 kJ/mol
Same arrangement of atoms: MnNi3, TaRh3, NdDy3, ErIn3